# Zn4CdSe5 polymorphs (computed, ±7 meV/atom)

A) I-4m2, 235.2 Å³ per formula unit, energy above the lowest 0 meV/atom
   Zn: 4 Se at 2.45 Å
   Cd: 4 Se at 2.60 Å
   Se: 2 to 4 Zn at 2.45 Å, 0 to 2 Cd at 2.60 Å

B) R3m, 235.4 Å³ per formula unit, energy above the lowest 7 meV/atom
   Zn: 4 Se at 2.44–2.47 Å
   Cd: 4 Se at 2.57–2.61 Å
   Se: 1 to 4 Zn at 2.44–2.47 Å, 0 to 3 Cd at 2.57–2.61 Å

---

# Solid-state reactions, energies at 0 K

6 CdSe + Zr3N4 → 2 Cd3N2 + 3 ZrSe2   1145 ± 60 kJ/mol
2 CsCl + SrSe → Cs2Se + SrCl2   136 ± 17 kJ/mol

---

# Mg14CdSi polymorphs

a) Amm2, 347.6 Å³ per formula unit, relative energy 8 meV/atom; a = 10.091 Å, b = 6.386 Å, c = 10.786 Å
   Mg: 8 to 12 Mg at 3.06–3.24 Å, 0 to 1 Si at 3.00–3.04 Å, 0 to 2 Cd at 3.01–3.21 Å
   Cd: 10 Mg at 3.01–3.21 Å
   Si: 8 Mg at 3.00–3.04 Å

b) P-6m2, 345.4 Å³ per formula unit, relative energy 0 meV/atom; a = 6.269 Å, c = 10.147 Å
   Mg: 10 to 12 Mg at 3.08–3.17 Å, 0 to 2 Si at 3.06–3.13 Å, 0 to 2 Cd at 3.13 Å
   Cd: 12 Mg at 3.13 Å
   Si: 12 Mg at 3.06–3.13 Å